## Crystal structures (calculated, from a machine-learned potential, ±0.05 eV per atom)

VIr
Space group C2/m (No. 12), 64 atoms in the conventional cell
Cell: a = 13.182 Å, b = 11.046 Å, c = 6.595 Å, β = 114.49 °
V ×8 at 0.8661 0.8712 0.2771; neighbours 8 V at 2.55–3.79 Å, 8 Ir at 2.58–2.70 Å
V ×8 at 0.3639 0.1209 0.2624; neighbours 7 V at 2.56–3.73 Å, 8 Ir at 2.59–2.70 Å
V ×4 at 0.5000 0.3683 0.0000; neighbours 8 Ir at 2.54–2.58 Å, 6 V at 2.78–3.53 Å
V ×4 at 0.5000 0.1171 0.0000; neighbours 8 Ir at 2.57–2.61 Å, 6 V at 2.59–3.61 Å
V ×8 at 0.7517 0.8749 0.5073; neighbours 9 V at 2.55–3.79 Å, 8 Ir at 2.71–2.78 Å
Ir ×4 at 0.6854 0.0000 0.1195; neighbours 8 V at 2.58–2.71 Å, 5 Ir at 2.75–3.47 Å
Ir ×4 at 0.9513 0.0000 0.6489; neighbours 8 V at 2.58–2.77 Å, 5 Ir at 2.76–3.17 Å
Ir ×4 at 0.1740 0.0000 0.0928; neighbours 8 V at 2.57–2.77 Å, 5 Ir at 2.75–3.17 Å
Ir ×4 at 0.4427 0.0000 0.6322; neighbours 8 V at 2.57–2.71 Å, 5 Ir at 2.74–3.47 Å
Ir ×8 at 0.6795 0.7511 0.1054; neighbours 8 V at 2.54–2.78 Å, 5 Ir at 2.75–3.31 Å
Ir ×8 at 0.4473 0.2480 0.6412; neighbours 8 V at 2.55–2.75 Å, 5 Ir at 2.74–3.31 Å
Volume 27.3 Å³ per formula unit, formation energy -1.04 eV per formula unit

---

VIr
Space group Cmcm (No. 63), 64 atoms in the conventional cell
Cell: a = 7.154 Å, b = 11.062 Å, c = 11.039 Å
V ×8 at 0.0000 0.8592 0.8673; neighbours 7 V at 2.59–3.69 Å, 8 Ir at 2.61–2.70 Å
V ×8 at 0.0000 0.1309 0.8826; neighbours 8 Ir at 2.55–2.63 Å, 6 V at 2.76–3.58 Å
V ×8 at 0.0000 0.6232 0.8685; neighbours 8 V at 2.54–3.76 Å, 8 Ir at 2.68–2.77 Å
V ×8 at 0.0000 0.3936 0.8831; neighbours 8 V at 2.54–3.76 Å, 8 Ir at 2.60–2.72 Å
Ir ×8 at 0.7500 0.7500 0.0000; neighbours 8 V at 2.57–2.72 Å, 4 Ir at 2.77 Å
Ir ×8 at 0.2314 0.0000 0.0000; neighbours 8 V at 2.55–2.77 Å, 5 Ir at 2.76–3.31 Å
Ir ×8 at 0.2270 0.2542 0.7500; neighbours 8 V at 2.58–2.76 Å, 5 Ir at 2.76–3.25 Å
Ir ×8 at 0.2316 0.0025 0.7500; neighbours 8 V at 2.63–2.70 Å, 5 Ir at 2.76–3.31 Å
Volume 27.3 Å³ per formula unit, formation energy -1.04 eV per formula unit

* * *

## Crystal structures (±1.2 kcal/mol per atom)

VIr
Space group Cmmm (No. 65), 16 atoms in the conventional cell
Cell: a = 7.112 Å, b = 11.113 Å, c = 2.764 Å
V ×4 at 0.0000 0.7714 0.5000; neighbours 8 V at 2.54–3.75 Å, 8 Ir at 2.62–2.68 Å
V ×2 at 0.0000 0.5000 0.5000; neighbours 8 Ir at 2.57 Å, 6 V at 2.76–3.56 Å
V ×2 at 0.0000 0.0000 0.5000; neighbours 10 V at 2.54–3.75 Å, 8 Ir at 2.75 Å
Ir ×8 at 0.2309 0.3729 0.0000; neighbours 8 V at 2.57–2.75 Å, 5 Ir at 2.75–3.28 Å
Volume 27.3 Å³ per formula unit, formation energy -24 kcal/mol

---

VIr3
Space group P6_3/mmc (No. 194), 8 atoms in the conventional cell
Cell: a = 5.406 Å, c = 4.320 Å
V ×2 at 0.3333 0.6667 0.7500; neighbours 12 Ir at 2.66–2.70 Å, 6 V at 3.80 Å
Ir ×6 at 0.1673 0.3346 0.2500; neighbours 4 V at 2.66–2.70 Å, 8 Ir at 2.67–2.71 Å
Volume 54.7 Å³ per formula unit, formation energy -48 kcal/mol

---

VIr
Space group Cmmm (No. 65), 8 atoms in the conventional cell
Cell: a = 5.760 Å, b = 6.722 Å, c = 2.802 Å
V ×4 at 0.2058 0.5000 0.0000; neighbours 8 V at 2.37–3.67 Å, 8 Ir at 2.64 Å
Ir ×4 at 0.0000 0.7838 0.5000; neighbours 8 V at 2.64 Å, 5 Ir at 2.80–2.92 Å
Volume 27.1 Å³ per formula unit, formation energy -25 kcal/mol

---

WIr3
Space group P6_3/mmc (No. 194), 8 atoms in the conventional cell
Cell: a = 5.483 Å, c = 4.386 Å
Ir ×6 at 0.6675 0.8338 0.7500; neighbours 8 Ir at 2.70–2.75 Å, 4 W at 2.71–2.74 Å
W ×2 at 0.6667 0.3333 0.7500; neighbours 12 Ir at 2.71–2.74 Å, 6 W at 3.85 Å
Volume 57.1 Å³ per formula unit, formation energy -32 kcal/mol